Crystal structures (calculated, ±0.07 eV per atom)

SrH10S2O8
Space group C2/c (No. 15), 168 atoms in the conventional cell
Cell: a = 20.257 Å, b = 8.054 Å, c = 10.509 Å, β = 103.54 °
Sr ×8 at 0.2230 0.3225 0.1909; neighbours 9 O at 2.55–2.79 Å
H ×8 at 0.3223 0.0613 0.1275; neighbours 1 O at 0.98 Å
H ×8 at 0.3605 0.1360 0.2610; neighbours 1 O at 0.98 Å
H ×8 at 0.1745 0.6346 0.0272; neighbours 1 O at 0.97 Å
H ×8 at 0.1099 0.5235 0.9756; neighbours 1 O at 0.99 Å
H ×8 at 0.4340 0.3137 0.4027; neighbours 1 O at 0.97 Å
H ×8 at 0.4386 0.3329 0.2589; neighbours 1 O at 0.97 Å
H ×8 at 0.0781 0.1746 0.0726; neighbours 1 O at 0.97 Å
H ×8 at 0.0797 0.1960 0.2189; neighbours 1 O at 0.97 Å
H ×8 at 0.0051 0.5821 0.3672; neighbours 1 O at 0.97 Å
H ×8 at 0.4979 0.8967 0.3847; neighbours 1 O at 0.97 Å
S ×8 at 0.0717 0.0388 0.4091; neighbours 1 S at 2.00 Å
S ×8 at 0.1732 0.0348 0.4566; neighbours 3 O at 1.47 Å, 1 S at 2.00 Å
O ×8 at 0.1977 0.1461 0.5684; neighbours 1 S at 1.47 Å, 1 Sr at 2.67 Å
O ×8 at 0.1966 0.8638 0.4894; neighbours 1 S at 1.47 Å, 2 Sr at 2.55–2.79 Å
O ×8 at 0.1985 0.0862 0.3418; neighbours 1 S at 1.48 Å, 2 Sr at 2.60–2.72 Å
O ×8 at 0.3165 0.0914 0.2148; neighbours 2 H at 0.98 Å, 2 Sr at 2.59–2.62 Å
O ×8 at 0.1597 0.5201 0.0102; neighbours 2 H at 0.97–0.99 Å, 1 Sr at 2.58 Å
O ×8 at 0.4369 0.2501 0.3254; neighbours 2 H at 0.97 Å
O ×8 at 0.0878 0.2553 0.1434; neighbours 2 H at 0.97 Å, 1 Sr at 2.72 Å
O ×8 at 0.0319 0.4819 0.3881; neighbours 2 H at 0.97 Å
Volume 208.3 Å³ per formula unit, formation energy −29.03 eV per formula unit

Tb2H16S3O20
Space group C2/c (No. 15), 164 atoms in the conventional cell
Cell: a = 13.397 Å, b = 6.703 Å, c = 18.116 Å, β = 102.28 °
Tb ×8 at 0.1676 0.9772 0.3931; neighbours 8 O at 2.31–2.48 Å
H ×8 at 0.0075 0.2983 0.3410; neighbours 1 O at 0.97 Å
H ×8 at 0.4469 0.6016 0.3505; neighbours 1 O at 0.98 Å
H ×8 at 0.3313 0.0382 0.3022; neighbours 1 O at 0.97 Å
H ×8 at 0.2291 0.9768 0.2459; neighbours 1 O at 0.97 Å
H ×8 at 0.3774 0.9114 0.4907; neighbours 1 O at 0.97 Å
H ×8 at 0.3583 0.1406 0.4852; neighbours 1 O at 0.97 Å
H ×8 at 0.0058 0.6774 0.3953; neighbours 1 O at 0.98 Å
H ×8 at 0.4870 0.3279 0.4562; neighbours 1 O at 0.97 Å
S ×4 at 0.5000 0.1763 0.2500; neighbours 4 O at 1.47 Å
S ×8 at 0.2168 0.0301 0.5892; neighbours 4 O at 1.46–1.50 Å
O ×8 at 0.0148 0.1623 0.3602; neighbours 2 H at 0.97 Å, 1 Tb at 2.36 Å
O ×8 at 0.2597 0.0052 0.2986; neighbours 2 H at 0.97 Å, 1 Tb at 2.32 Å
O ×8 at 0.3441 0.0165 0.4574; neighbours 2 H at 0.97 Å, 1 Tb at 2.42 Å
O ×8 at 0.0408 0.7627 0.4368; neighbours 2 H at 0.97 Å, 1 Tb at 2.48 Å
O ×8 at 0.0855 0.8022 0.2874; neighbours 1 S at 1.47 Å, 1 Tb at 2.31 Å
O ×8 at 0.4666 0.0503 0.3072; neighbours 1 S at 1.48 Å
O ×8 at 0.1436 0.0797 0.5168; neighbours 1 S at 1.50 Å, 1 Tb at 2.43 Å
O ×8 at 0.2582 0.8319 0.5799; neighbours 1 S at 1.46 Å, 1 Tb at 2.31 Å
O ×8 at 0.2999 0.1770 0.6022; neighbours 1 S at 1.47 Å, 1 Tb at 2.36 Å
O ×8 at 0.1621 0.0352 0.6507; neighbours 1 S at 1.46 Å
Volume 397.4 Å³ per formula unit, formation energy −68.67 eV per formula unit

ThH18S2O17
Space group P2_1/m (No. 11), 76 atoms in the conventional cell
Cell: a = 7.314 Å, b = 12.257 Å, c = 7.903 Å, β = 100.62 °
Th ×2 at 0.7560 0.2500 0.2865; neighbours 9 O at 2.37–2.51 Å
H ×4 at 0.5584 0.1861 0.5849; neighbours 1 O at 0.98 Å
H ×4 at 0.1869 0.9495 0.4704; neighbours 1 O at 0.98 Å
H ×4 at 0.0042 0.8803 0.4094; neighbours 1 O at 0.99 Å
H ×4 at 0.1806 0.1855 0.3798; neighbours 1 O at 0.98 Å
H ×4 at 0.0262 0.1064 0.1107; neighbours 1 O at 0.98 Å
H ×4 at 0.8290 0.0581 0.0442; neighbours 1 O at 0.98 Å
H ×4 at 0.7976 0.8772 0.1462; neighbours 1 O at 0.96 Å
H ×4 at 0.6970 0.9013 0.2946; neighbours 1 O at 0.97 Å
H ×4 at 0.5682 0.1863 0.9162; neighbours 1 O at 0.98 Å
S ×4 at 0.3814 0.0325 0.2425; neighbours 4 O at 1.47–1.49 Å
O ×2 at 0.5538 0.2500 0.5107; neighbours 2 H at 0.98 Å, 1 Th at 2.51 Å
O ×4 at 0.2484 0.0579 0.0835; neighbours 1 S at 1.47 Å
O ×4 at 0.5533 0.0977 0.2456; neighbours 1 S at 1.49 Å, 1 Th at 2.37 Å
O ×4 at 0.3001 0.0598 0.3934; neighbours 1 S at 1.47 Å
O ×4 at 0.1200 0.8846 0.4973; neighbours 2 H at 0.98–0.99 Å, 1 Th at 2.43 Å
O ×2 at 0.1019 0.2500 0.3525; neighbours 2 H at 0.98 Å, 1 Th at 2.49 Å
O ×4 at 0.8938 0.1200 0.1062; neighbours 2 H at 0.98 Å, 1 Th at 2.47 Å
O ×4 at 0.5686 0.0837 0.7551; neighbours 1 S at 1.47 Å
O ×4 at 0.8157 0.8782 0.2701; neighbours 2 H at 0.96 Å
O ×2 at 0.5657 0.2500 0.9896; neighbours 2 H at 0.98 Å, 1 Th at 2.50 Å
Volume 348.2 Å³ per formula unit, formation energy −56.25 eV per formula unit

Tl2ZnH12S2O14
Space group P2_1/c (No. 14), 62 atoms in the conventional cell
Cell: a = 6.191 Å, b = 12.276 Å, c = 9.132 Å, β = 105.92 °
Tl ×4 at 0.8494 0.8505 0.1311; neighbours 7 O at 2.76–3.11 Å
Zn ×2 at 0.5000 0.5000 0.0000; neighbours 6 O at 2.04–2.12 Å
H ×4 at 0.8202 0.5921 0.2165; neighbours 1 O at 0.98 Å
H ×4 at 0.5903 0.6250 0.2478; neighbours 1 O at 0.98 Å
H ×4 at 0.4289 0.5983 0.7284; neighbours 1 O at 0.98 Å
H ×4 at 0.4948 0.6890 0.8532; neighbours 1 O at 0.98 Å
H ×4 at 0.8421 0.4421 0.9039; neighbours 1 O at 0.98 Å
H ×4 at 0.8253 0.3562 0.0252; neighbours 1 O at 0.98 Å
S ×4 at 0.2328 0.6338 0.4070; neighbours 4 O at 1.47 Å
O ×4 at 0.0898 0.7281 0.4172; neighbours 1 S at 1.48 Å, 2 Tl at 2.92–3.03 Å
O ×4 at 0.2756 0.5680 0.5466; neighbours 1 S at 1.47 Å, 2 Tl at 3.11 Å
O ×4 at 0.1117 0.5653 0.2765; neighbours 1 S at 1.48 Å, 1 Tl at 2.76 Å
O ×4 at 0.4468 0.6725 0.3825; neighbours 1 S at 1.48 Å, 1 Tl at 2.89 Å
O ×4 at 0.6638 0.6117 0.1676; neighbours 2 H at 0.98 Å, 1 Zn at 2.10 Å
O ×4 at 0.5267 0.6137 0.8306; neighbours 2 H at 0.98 Å, 1 Zn at 2.12 Å, 1 Tl at 3.08 Å
O ×4 at 0.8021 0.4335 0.9994; neighbours 2 H at 0.98 Å, 1 Zn at 2.04 Å
Volume 333.7 Å³ per formula unit, formation energy −40.71 eV per formula unit

TmHSO5
Space group P2_1/c (No. 14), 64 atoms in the conventional cell
Cell: a = 7.880 Å, b = 10.797 Å, c = 10.852 Å, β = 132.45 °
Tm ×4 at 0.2777 0.9244 0.5894; neighbours 8 O at 2.25–2.65 Å
Tm ×4 at 0.7873 0.9379 0.1272; neighbours 8 O at 2.21–2.67 Å
H ×4 at 0.0440 0.1204 0.3806; neighbours 1 O at 0.97 Å
H ×4 at 0.4503 0.9117 0.1438; neighbours 1 O at 0.97 Å
S ×4 at 0.4101 0.8090 0.3666; neighbours 4 O at 1.46–1.48 Å
S ×4 at 0.8657 0.8297 0.8653; neighbours 4 O at 1.45–1.49 Å
O ×4 at 0.9691 0.0448 0.3695; neighbours 1 H at 0.97 Å, 3 Tm at 2.28–2.34 Å
O ×4 at 0.5147 0.9879 0.1432; neighbours 1 H at 0.97 Å, 3 Tm at 2.33–2.36 Å
O ×4 at 0.2305 0.8731 0.3514; neighbours 1 S at 1.48 Å, 2 Tm at 2.41–2.67 Å
O ×4 at 0.5957 0.8958 0.4293; neighbours 1 S at 1.46 Å, 1 Tm at 2.25 Å
O ×4 at 0.4948 0.7048 0.4813; neighbours 1 S at 1.46 Å, 1 Tm at 2.30 Å
O ×4 at 0.3176 0.7620 0.2041; neighbours 1 S at 1.47 Å, 1 Tm at 2.27 Å
O ×4 at 0.6430 0.8752 0.7153; neighbours 1 S at 1.45 Å, 1 Tm at 2.26 Å
O ×4 at 0.8751 0.8284 0.0046; neighbours 1 S at 1.46 Å, 1 Tm at 2.21 Å
O ×4 at 0.0484 0.9066 0.9024; neighbours 1 S at 1.46 Å, 1 Tm at 2.27 Å
O ×4 at 0.9034 0.6995 0.8428; neighbours 1 S at 1.49 Å, 2 Tm at 2.37–2.65 Å
Volume 85.2 Å³ per formula unit, formation energy −19.06 eV per formula unit

U2H14S2O19
Space group Pca2_1 (No. 29), 148 atoms in the conventional cell
Cell: a = 20.815 Å, b = 6.792 Å, c = 11.205 Å
U ×4 at 0.4202 0.1802 0.0023; neighbours 7 O at 1.76–2.43 Å
U ×4 at 0.3000 0.6961 0.6121; neighbours 7 O at 1.77–2.41 Å
H ×4 at 0.2090 0.4655 0.4606; neighbours 1 O at 0.97 Å
H ×4 at 0.2751 0.3786 0.4133; neighbours 1 O at 0.99 Å
H ×4 at 0.5097 0.4038 0.1692; neighbours 1 O at 0.97 Å
H ×4 at 0.4479 0.5333 0.1632; neighbours 1 O at 0.98 Å
H ×4 at 0.3113 0.1977 0.2540; neighbours 1 O at 0.97 Å
H ×4 at 0.3599 0.2404 0.3566; neighbours 1 O at 0.99 Å
H ×4 at 0.5198 0.9569 0.1542; neighbours 1 O at 0.98 Å
H ×4 at 0.4518 0.9118 0.2046; neighbours 1 O at 0.98 Å
H ×4 at 0.2295 0.8413 0.3913; neighbours 1 O at 0.97 Å
H ×4 at 0.2847 0.0006 0.4059; neighbours 1 O at 0.98 Å
H ×4 at 0.4696 0.3307 0.3775; neighbours 1 O at 0.97 Å
H ×4 at 0.4288 0.3171 0.4929; neighbours 1 O at 0.97 Å
H ×4 at 0.0880 0.6537 0.8333; neighbours 1 O at 0.97 Å
H ×4 at 0.1378 0.7031 0.7340; neighbours 1 O at 0.97 Å
S ×4 at 0.3948 0.6780 0.8856; neighbours 4 O at 1.44–1.49 Å
S ×4 at 0.3492 0.1893 0.7031; neighbours 4 O at 1.45–1.48 Å
O ×4 at 0.3521 0.1724 0.0973; neighbours 1 U at 1.77 Å
O ×4 at 0.4894 0.1847 0.9114; neighbours 1 U at 1.76 Å
O ×4 at 0.3790 0.6928 0.5546; neighbours 1 U at 1.77 Å
O ×4 at 0.2203 0.6997 0.6694; neighbours 1 U at 1.78 Å
O ×4 at 0.3770 0.5002 0.9554; neighbours 1 S at 1.49 Å, 1 U at 2.41 Å
O ×4 at 0.3379 0.7320 0.8130; neighbours 1 S at 1.48 Å, 1 U at 2.40 Å
O ×4 at 0.4500 0.6406 0.8109; neighbours 1 S at 1.44 Å
O ×4 at 0.4069 0.8365 0.9717; neighbours 1 S at 1.47 Å, 1 U at 2.38 Å
O ×4 at 0.3157 0.3789 0.6897; neighbours 1 S at 1.47 Å, 1 U at 2.35 Å
O ×4 at 0.3069 0.0358 0.6533; neighbours 1 S at 1.48 Å, 1 U at 2.36 Å
O ×4 at 0.4112 0.1924 0.6437; neighbours 1 S at 1.45 Å
O ×4 at 0.3561 0.1503 0.8322; neighbours 1 S at 1.48 Å, 1 U at 2.34 Å
O ×4 at 0.2554 0.4769 0.4668; neighbours 2 H at 0.97 Å, 1 U at 2.39 Å
O ×4 at 0.4731 0.4352 0.1188; neighbours 2 H at 0.97 Å, 1 U at 2.43 Å
O ×4 at 0.3148 0.2048 0.3400; neighbours 2 H at 0.97–0.99 Å
O ×4 at 0.4764 0.0109 0.1602; neighbours 2 H at 0.98 Å, 1 U at 2.41 Å
O ×4 at 0.2667 0.8783 0.4386; neighbours 2 H at 0.97 Å, 1 U at 2.41 Å
O ×4 at 0.4265 0.3479 0.4086; neighbours 2 H at 0.97 Å
O ×4 at 0.0923 0.7027 0.7525; neighbours 2 H at 0.97 Å
Volume 396.0 Å³ per formula unit, formation energy −62.75 eV per formula unit

UH8S2O12
Space group Pnma (No. 62), 92 atoms in the conventional cell
Cell: a = 14.625 Å, b = 11.093 Å, c = 5.607 Å
U ×4 at 0.3292 0.2500 0.8796; neighbours 8 O at 2.32–2.40 Å
H ×8 at 0.1735 0.1803 0.5446; neighbours 1 O at 0.98 Å
H ×8 at 0.4044 0.0529 0.2052; neighbours 1 O at 0.98 Å
H ×8 at 0.4915 0.1242 0.1315; neighbours 1 O at 0.98 Å
H ×8 at 0.5147 0.1797 0.6536; neighbours 1 O at 0.98 Å
S ×8 at 0.3501 0.9460 0.6208; neighbours 4 O at 1.46–1.49 Å
O ×4 at 0.4773 0.2500 0.6954; neighbours 2 H at 0.98 Å, 1 U at 2.40 Å
O ×8 at 0.4247 0.1241 0.1173; neighbours 2 H at 0.98 Å, 1 U at 2.38 Å
O ×8 at 0.3313 0.0768 0.6474; neighbours 1 S at 1.48 Å, 1 U at 2.32 Å
O ×8 at 0.4057 0.9295 0.4075; neighbours 1 S at 1.46 Å
O ×8 at 0.2604 0.8843 0.5925; neighbours 1 S at 1.49 Å, 1 U at 2.32 Å
O ×8 at 0.3942 0.8987 0.8343; neighbours 1 S at 1.46 Å
O ×4 at 0.2001 0.2500 0.6255; neighbours 2 H at 0.98 Å, 1 U at 2.37 Å
Volume 227.4 Å³ per formula unit, formation energy −37.74 eV per formula unit

UH12S2O15
Space group C2/c (No. 15), 120 atoms in the conventional cell
Cell: a = 11.455 Å, b = 7.701 Å, c = 14.212 Å, β = 100.26 °
U ×4 at 0.0000 0.2644 0.2500; neighbours 7 O at 1.78–2.38 Å
H ×8 at 0.0659 0.6477 0.2800; neighbours 1 O at 0.98 Å
H ×8 at 0.2739 0.6144 0.4098; neighbours 1 O at 0.98 Å
H ×8 at 0.2814 0.5316 0.5123; neighbours 1 O at 0.98 Å
H ×8 at 0.8704 0.6866 0.4040; neighbours 1 O at 1.00 Å
H ×8 at 0.3740 0.4045 0.4360; neighbours 1 O at 1.10 Å
H ×8 at 0.9679 0.7559 0.4900; neighbours 1 O at 0.98 Å
S ×8 at 0.2755 0.4206 0.1953; neighbours 4 O at 1.46–1.48 Å
O ×8 at 0.0210 0.2651 0.3775; neighbours 1 U at 1.78 Å
O ×8 at 0.1935 0.3804 0.2619; neighbours 1 S at 1.48 Å, 1 U at 2.37 Å
O ×8 at 0.3742 0.5219 0.2500; neighbours 1 S at 1.48 Å, 1 U at 2.36 Å
O ×4 at 0.0000 0.5741 0.2500; neighbours 2 H at 0.98 Å, 1 U at 2.38 Å
O ×8 at 0.1796 0.7594 0.3391; neighbours 1 S at 1.46 Å
O ×8 at 0.7850 0.5207 0.3873; neighbours 1 S at 1.47 Å
O ×8 at 0.3252 0.5490 0.4600; neighbours 2 H at 0.98 Å
O ×8 at 0.9244 0.7856 0.4266; neighbours 3 H at 0.98–1.10 Å
Volume 308.4 Å³ per formula unit, formation energy −45.75 eV per formula unit